Crystal structures (computed, from a machine-learned potential, ±3 kJ/mol per atom)

Li2VOF4
Space group Cc (No. 9), 32 atoms in the conventional cell
Cell: a = 9.924 Å, b = 5.042 Å, c = 7.083 Å, β = 112.24 °
Li ×4 at 0.6344 0.9819 0.7336; neighbours 5 F at 1.86–2.18 Å, 1 O at 2.28 Å
Li ×4 at 0.8585 0.4682 0.7731; neighbours 5 F at 1.85–2.22 Å, 1 O at 2.39 Å
V ×4 at 0.5009 0.5260 0.4661; neighbours 2 O at 1.62–2.26 Å, 4 F at 1.90–1.92 Å
O ×4 at 0.5022 0.3415 0.7581; neighbours 2 V at 1.62–2.26 Å, 2 Li at 2.28–2.39 Å
F ×4 at 0.5800 0.8180 0.9562; neighbours 1 V at 1.92 Å, 3 Li at 2.03–2.22 Å
F ×4 at 0.6845 0.6476 0.6526; neighbours 2 Li at 1.85–1.91 Å, 1 V at 1.90 Å
F ×4 at 0.8154 0.1415 0.8620; neighbours 2 Li at 1.86 Å, 1 V at 1.90 Å
F ×4 at 0.9192 0.3255 0.5525; neighbours 1 V at 1.92 Å, 3 Li at 2.01–2.18 Å
Volume 82.0 Å³ per formula unit, formation energy -2342 kJ/mol

LiVOF3
Space group P2_12_12_1 (No. 19), 48 atoms in the conventional cell
Cell: a = 7.683 Å, b = 8.421 Å, c = 8.459 Å
Li ×4 at 0.9984 0.2529 0.0026; neighbours 4 F at 1.85–1.95 Å
Li ×4 at 0.6168 0.1012 0.3500; neighbours 4 F at 1.87–1.98 Å, 2 O at 2.26 Å
V ×4 at 0.8401 0.1261 0.6241; neighbours 2 O at 1.61–2.21 Å, 4 F at 1.90–1.97 Å
V ×4 at 0.3378 0.1133 0.6353; neighbours 2 O at 1.62–2.26 Å, 4 F at 1.84–2.03 Å
O ×4 at 0.1279 0.1316 0.6266; neighbours 2 V at 1.62–2.21 Å, 1 Li at 2.26 Å
O ×4 at 0.6306 0.1268 0.6161; neighbours 2 V at 1.61–2.26 Å, 1 Li at 2.26 Å
F ×4 at 0.8652 0.1481 0.3928; neighbours 2 V at 1.97–2.03 Å, 1 Li at 1.98 Å
F ×4 at 0.3823 0.1440 0.4002; neighbours 1 Li at 1.89 Å, 2 V at 1.97–2.03 Å
F ×4 at 0.8792 0.1227 0.8455; neighbours 2 Li at 1.89–1.95 Å, 1 V at 1.90 Å
F ×4 at 0.3843 0.1257 0.8483; neighbours 1 V at 1.84 Å, 1 Li at 1.85 Å
F ×4 at 0.1201 0.1010 0.1177; neighbours 1 V at 1.84 Å, 1 Li at 1.86 Å
F ×4 at 0.6162 0.0956 0.1291; neighbours 2 Li at 1.87–1.92 Å, 1 V at 1.90 Å
Volume 68.4 Å³ per formula unit, formation energy -1694 kJ/mol

Li2V2OF5
Space group P1 (No. 1), 10 atoms in the conventional cell
Cell: a = 5.075 Å, b = 5.082 Å, c = 5.456 Å, α = 63.05 °, β = 62.53 °, γ = 61.54 °
Li ×1 at 0.6550 0.6056 0.1121; neighbours 4 F at 1.86–2.31 Å, 1 O at 1.87 Å
Li ×1 at 0.1043 0.1501 0.5926; neighbours 4 F at 1.90–2.34 Å, 1 O at 2.13 Å
V ×1 at 0.8527 0.8570 0.4517; neighbours 1 O at 2.00 Å, 5 F at 2.07–2.12 Å
V ×1 at 0.3230 0.3357 0.9775; neighbours 1 O at 1.80 Å, 5 F at 1.99–2.06 Å
O ×1 at 0.9747 0.2424 0.2340; neighbours 2 V at 1.80–2.00 Å, 2 Li at 1.87–2.13 Å
F ×1 at 0.4323 0.0990 0.7160; neighbours 1 Li at 1.94 Å, 2 V at 1.99–2.10 Å
F ×1 at 0.7261 0.4536 0.7418; neighbours 2 Li at 1.90–2.30 Å, 2 V at 2.06–2.12 Å
F ×1 at 0.2644 0.5688 0.2262; neighbours 2 Li at 1.86–2.34 Å, 2 V at 2.02–2.09 Å
F ×1 at 0.5884 0.9478 0.2070; neighbours 1 Li at 1.87 Å, 2 V at 2.01–2.07 Å
F ×1 at 0.0790 0.7400 0.7412; neighbours 2 Li at 1.91–2.31 Å, 2 V at 2.02–2.08 Å
Volume 104.7 Å³ per formula unit, formation energy -2829 kJ/mol

LiV6O7F5
Space group P1 (No. 1), 19 atoms in the conventional cell
Cell: a = 4.716 Å, b = 5.562 Å, c = 7.607 Å, α = 85.20 °, β = 89.53 °, γ = 89.87 °
Li ×1 at 0.4988 0.2220 0.7738; neighbours 1 F at 1.79 Å, 3 O at 1.82–1.86 Å
V ×1 at 0.4893 0.5228 0.0107; neighbours 4 O at 1.90–2.14 Å, 2 F at 2.02 Å
V ×1 at 0.5268 0.7981 0.6484; neighbours 3 O at 1.82–2.02 Å, 3 F at 2.01–2.23 Å
V ×1 at 0.5349 0.1676 0.3404; neighbours 3 O at 1.85–1.96 Å, 3 F at 2.06–2.10 Å
V ×1 at 0.9898 0.3464 0.6750; neighbours 4 O at 1.91–2.06 Å, 2 F at 2.08–2.13 Å
V ×1 at 0.9745 0.6616 0.3143; neighbours 4 O at 1.87–1.99 Å, 2 F at 2.12 Å, 1 V at 2.85 Å
V ×1 at 0.9856 0.0087 0.0171; neighbours 3 O at 1.87–1.99 Å, 3 F at 2.02–2.11 Å, 1 V at 2.85 Å
O ×1 at 0.1911 0.7169 0.0928; neighbours 3 V at 1.90–1.97 Å
O ×1 at 0.3203 0.5210 0.7624; neighbours 1 Li at 1.86 Å, 3 V at 1.96–2.06 Å
O ×1 at 0.6876 0.4712 0.2298; neighbours 3 V at 1.87–1.96 Å
O ×1 at 0.6838 0.1308 0.5774; neighbours 1 Li at 1.83 Å, 3 V at 1.93–2.06 Å
O ×1 at 0.7922 0.9736 0.2325; neighbours 3 V at 1.85–1.99 Å
O ×1 at 0.8045 0.3032 0.8997; neighbours 1 Li at 1.82 Å, 3 V at 1.91–2.14 Å
O ×1 at 0.8202 0.6340 0.5557; neighbours 3 V at 1.82–1.96 Å
F ×1 at 0.1885 0.3518 0.4289; neighbours 3 V at 2.06–2.12 Å
F ×1 at 0.2014 0.0241 0.7725; neighbours 1 Li at 1.79 Å, 3 V at 2.11–2.23 Å
F ×1 at 0.3002 0.2101 0.1076; neighbours 3 V at 2.02–2.09 Å
F ×1 at 0.3034 0.8575 0.4255; neighbours 3 V at 2.01–2.12 Å
F ×1 at 0.6936 0.8144 0.8952; neighbours 3 V at 2.02–2.05 Å
Volume 198.8 Å³ per formula unit, formation energy -4957 kJ/mol